Relaxed crystal structures (calculated, from a machine-learned potential, ±1.2 kcal/mol per atom)

### K2MgSb2O6
Space group R3 (No. 146), 33 atoms in the conventional cell
Cell: a = 5.558 Å, c = 18.717 Å
K ×3 at 0.6667 0.3333 0.6694; neighbours 6 O at 2.70–2.84 Å
K ×3 at 0.6667 0.3333 0.9977; neighbours 6 O at 2.70–2.72 Å
Mg ×3 at 0.6667 0.3333 0.8341; neighbours 6 O at 2.02–2.32 Å
Sb ×3 at 0.3333 0.6667 0.8280; neighbours 6 O at 1.98–2.03 Å
Sb ×3 at 0.0000 0.0000 0.8474; neighbours 6 O at 2.22–2.37 Å
O ×9 at 0.0130 0.6031 0.8875; neighbours 2 Sb at 1.98–2.37 Å, 1 Mg at 2.02 Å, 2 K at 2.70 Å
O ×9 at 0.2996 0.9677 0.7750; neighbours 2 Sb at 2.03–2.22 Å, 1 Mg at 2.32 Å, 2 K at 2.72–2.84 Å
Volume 166.9 Å³ per formula unit, formation energy −475 kcal/mol

---

### ZrRh2Al
Space group Fm-3m (No. 225), 16 atoms in the conventional cell
Cell: a = 6.265 Å
Zr ×4 at 0.5000 0.5000 0.5000; neighbours 8 Rh at 2.71 Å, 6 Al at 3.13 Å
Al ×4 at 0.0000 0.0000 0.0000; neighbours 8 Rh at 2.71 Å, 6 Zr at 3.13 Å
Rh ×8 at 0.7500 0.7500 0.7500; neighbours 4 Zr at 2.71 Å, 4 Al at 2.71 Å, 6 Rh at 3.13 Å
Volume 61.5 Å³ per formula unit, formation energy −92 kcal/mol
Same arrangement of atoms: NaPd2Zn, Li2PdAu, TiMoTc2, CuAu2Al

---

### SrZn2P2O8
Space group P2_1/c (No. 14), 52 atoms in the conventional cell
Cell: a = 8.281 Å, b = 9.486 Å, c = 8.997 Å, β = 92.41 °
Sr ×4 at 0.2446 0.5813 0.6079; neighbours 8 O at 2.53–3.13 Å
Zn ×4 at 0.9205 0.8197 0.4511; neighbours 4 O at 1.91–1.97 Å
Zn ×4 at 0.5725 0.0719 0.2889; neighbours 4 O at 1.92–1.98 Å
P ×4 at 0.0587 0.5840 0.2515; neighbours 4 O at 1.53 Å
P ×4 at 0.5435 0.7945 0.4313; neighbours 4 O at 1.53–1.54 Å
O ×4 at 0.9528 0.8729 0.8809; neighbours 1 P at 1.54 Å, 1 Zn at 1.96 Å, 2 Sr at 2.57–3.13 Å
O ×4 at 0.7010 0.6396 0.9918; neighbours 1 P at 1.53 Å, 1 Zn at 1.91 Å
O ×4 at 0.5688 0.6422 0.3784; neighbours 1 P at 1.54 Å, 1 Zn at 1.98 Å, 1 Sr at 2.62 Å
O ×4 at 0.0644 0.8035 0.6301; neighbours 1 P at 1.53 Å, 1 Zn at 1.97 Å, 1 Sr at 2.59 Å
O ×4 at 0.0180 0.9486 0.3120; neighbours 1 P at 1.53 Å, 1 Zn at 1.95 Å, 1 Sr at 2.69 Å
O ×4 at 0.4740 0.6130 0.8027; neighbours 1 P at 1.54 Å, 1 Zn at 1.94 Å, 1 Sr at 2.55 Å
O ×4 at 0.4183 0.7927 0.5528; neighbours 1 P at 1.54 Å, 1 Zn at 1.92 Å, 1 Sr at 2.53 Å
O ×4 at 0.2296 0.9395 0.8202; neighbours 1 P at 1.54 Å, 1 Zn at 1.95 Å, 1 Sr at 2.59 Å
Volume 176.5 Å³ per formula unit, formation energy −799 kcal/mol

---

### CaCrW2O4
Space group P2/c (No. 13), 64 atoms in the conventional cell
Cell: a = 8.920 Å, b = 6.320 Å, c = 14.628 Å, β = 92.81 °
Ca ×4 at 0.2087 0.2754 0.2701; neighbours 5 O at 2.39–2.75 Å
Ca ×4 at 0.2592 0.3691 0.4936; neighbours 6 O at 2.22–2.99 Å
Cr ×4 at 0.4594 0.3748 0.8409; neighbours 4 O at 1.86–2.18 Å, 2 W at 2.65–2.67 Å
Cr ×4 at 0.9789 0.6389 0.1621; neighbours 4 O at 1.88–2.13 Å, 1 Cr at 2.58 Å, 1 W at 2.76 Å
W ×4 at 0.2555 0.8618 0.4214; neighbours 4 O at 1.98–2.02 Å, 2 W at 2.56–2.77 Å, 2 Cr at 2.67–2.76 Å
W ×4 at 0.4237 0.1065 0.0849; neighbours 4 O at 2.02–2.23 Å, 2 W at 2.61–2.77 Å
W ×4 at 0.8698 0.8851 0.9251; neighbours 3 O at 1.95–2.05 Å, 2 W at 2.56–2.61 Å
W ×4 at 0.2661 0.1971 0.7214; neighbours 4 O at 1.99–2.10 Å, 1 Cr at 2.65 Å
O ×4 at 0.3986 0.0488 0.8255; neighbours 3 W at 2.02–2.23 Å, 1 Cr at 2.14 Å, 1 Ca at 2.75 Å
O ×4 at 0.8797 0.9317 0.1873; neighbours 2 W at 2.00–2.08 Å, 1 Cr at 2.09 Å, 1 Ca at 2.40 Å
O ×4 at 0.4304 0.6613 0.8644; neighbours 1 Cr at 1.86 Å, 1 W at 2.07 Å, 2 Ca at 2.39–2.49 Å
O ×4 at 0.0173 0.3343 0.1481; neighbours 1 Cr at 1.97 Å, 1 W at 2.05 Å, 2 Ca at 2.42 Å
O ×4 at 0.4077 0.3238 0.9832; neighbours 2 W at 1.98–2.02 Å, 1 Cr at 2.18 Å, 2 Ca at 2.36–2.99 Å
O ×4 at 0.8918 0.6635 0.0242; neighbours 2 W at 2.01 Å, 1 Cr at 2.13 Å, 1 Ca at 2.30 Å
O ×4 at 0.3830 0.2088 0.6094; neighbours 1 Cr at 1.87 Å, 2 W at 1.99–2.06 Å, 1 Ca at 2.22 Å
O ×4 at 0.8790 0.8186 0.3884; neighbours 1 Cr at 1.88 Å, 2 W at 1.95–2.01 Å, 1 Ca at 2.47 Å
Volume 103.0 Å³ per formula unit, formation energy −278 kcal/mol

* * *

Relaxed crystal structures (±0.05 eV per atom)

H8PN4Br
Space group P1 (No. 1), 28 atoms in the conventional cell
Cell: a = 5.527 Å, b = 7.511 Å, c = 7.755 Å, α = 82.36 °, β = 90.00 °, γ = 83.86 °
P ×1 at 0.5307 0.9296 0.5677; neighbours 1 N at 1.79 Å
P ×1 at 0.3972 0.4678 0.0454; neighbours 1 N at 1.80 Å
H ×1 at 0.7903 0.3579 0.7707; neighbours 1 N at 1.02 Å
H ×1 at 0.9362 0.8716 0.4808; neighbours 1 N at 1.08 Å
H ×1 at 0.2726 0.2492 0.3578; neighbours 1 N at 1.02 Å
H ×1 at 0.8603 0.5759 0.4353; neighbours 1 N at 1.02 Å
H ×1 at 0.1056 0.6960 0.7064; neighbours 1 N at 1.02 Å
H ×1 at 0.0240 0.4653 0.1977; neighbours 1 N at 1.08 Å
H ×1 at 0.2096 0.7267 0.3091; neighbours 1 N at 1.02 Å
H ×1 at 0.1502 0.2476 0.6856; neighbours 1 N at 1.02 Å
H ×1 at 0.1835 0.0892 0.8477; neighbours 1 N at 1.02 Å
H ×1 at 0.8848 0.7539 0.8410; neighbours 1 N at 1.02 Å
H ×1 at 0.0252 0.3346 0.0271; neighbours 1 N at 1.08 Å
H ×1 at 0.9927 0.8589 0.1958; neighbours 1 N at 1.02 Å
H ×1 at 0.9237 0.0051 0.6524; neighbours 1 N at 1.07 Å
H ×1 at 0.3057 0.1217 0.2008; neighbours 1 N at 1.02 Å
H ×1 at 0.7230 0.6782 0.2592; neighbours 1 N at 1.02 Å
H ×1 at 0.7594 0.1792 0.9060; neighbours 1 N at 1.02 Å
Br ×1 at 0.5450 0.9195 0.0202
Br ×1 at 0.4270 0.4553 0.5430
N ×1 at 0.8846 0.2637 0.8600; neighbours 2 H at 1.02 Å, 1 N at 1.46 Å
N ×1 at 0.8535 0.8934 0.6040; neighbours 2 H at 1.07 Å, 1 N at 1.45 Å, 1 P at 1.79 Å
N ×1 at 0.1833 0.2074 0.2572; neighbours 2 H at 1.02 Å, 1 N at 1.45 Å
N ×1 at 0.8895 0.6246 0.3090; neighbours 2 H at 1.02 Å, 1 N at 1.45 Å
N ×1 at 0.9222 0.7258 0.7182; neighbours 2 H at 1.02 Å, 1 N at 1.45 Å
N ×1 at 0.1328 0.3686 0.1313; neighbours 2 H at 1.08 Å, 1 N at 1.45 Å, 1 P at 1.80 Å
N ×1 at 0.0313 0.7769 0.3099; neighbours 2 H at 1.02 Å, 1 N at 1.45 Å
N ×1 at 0.0559 0.1567 0.7606; neighbours 2 H at 1.02 Å, 1 N at 1.46 Å
Volume 158.6 Å³ per formula unit, formation energy 0.76 eV per formula unit

Li2Ni5O10
Space group C2/m (No. 12), 34 atoms in the conventional cell
Cell: a = 4.939 Å, b = 13.841 Å, c = 5.086 Å, β = 109.30 °
Li ×4 at 0.0000 0.8893 0.5000; neighbours 6 O at 2.04–2.24 Å
Ni ×2 at 0.0000 0.0000 0.0000; neighbours 6 O at 1.86 Å
Ni ×4 at 0.5000 0.9005 0.0000; neighbours 6 O at 1.87–2.07 Å
Ni ×4 at 0.5000 0.7002 0.0000; neighbours 6 O at 1.84–1.90 Å
O ×8 at 0.7396 0.8018 0.1974; neighbours 3 Ni at 1.87–1.90 Å, 1 Li at 2.04 Å
O ×8 at 0.2087 0.8989 0.2145; neighbours 3 Ni at 1.84–2.07 Å, 1 Li at 2.04 Å
O ×4 at 0.7443 0.0000 0.1982; neighbours 3 Ni at 1.86–1.89 Å, 2 Li at 2.24 Å
Volume 164.1 Å³ per formula unit, formation energy -20.13 eV per formula unit

RbAuSe
Space group Cmcm (No. 63), 12 atoms in the conventional cell
Cell: a = 6.706 Å, b = 8.341 Å, c = 6.665 Å
Rb ×4 at 0.0000 0.8683 0.7500; neighbours 5 Se at 3.42–3.58 Å
Au ×4 at 0.0000 0.5000 0.5000; neighbours 2 Se at 2.42 Å
Se ×4 at 0.0000 0.2892 0.7500; neighbours 2 Au at 2.42 Å, 5 Rb at 3.42–3.58 Å
Volume 93.2 Å³ per formula unit, formation energy -2.29 eV per formula unit

MgCuMn4O8
Space group P-1 (No. 2), 14 atoms in the conventional cell
Cell: a = 5.573 Å, b = 5.853 Å, c = 6.037 Å, α = 118.20 °, β = 116.12 °, γ = 91.48 °
Mg ×1 at 0.0000 0.5000 0.5000; neighbours 6 O at 2.11–2.14 Å
Mn ×1 at 0.5000 0.5000 0.0000; neighbours 6 O at 2.13–2.22 Å
Mn ×1 at 0.0000 0.0000 0.0000; neighbours 6 O at 1.92–2.35 Å
Mn ×1 at 0.5000 0.0000 0.5000; neighbours 6 O at 1.89–2.43 Å, 2 Mn at 2.79 Å
Mn ×1 at 0.0000 0.0000 0.5000; neighbours 6 O at 1.87–1.92 Å, 2 Mn at 2.79 Å
Cu ×1 at 0.5000 0.0000 0.0000; neighbours 6 O at 1.92–2.33 Å
O ×2 at 0.7617 0.2203 0.5077; neighbours 2 Mn at 1.87–1.89 Å, 1 Mg at 2.11 Å, 1 Cu at 2.33 Å
O ×2 at 0.2083 0.1867 0.9199; neighbours 3 Mn at 1.92–2.13 Å, 1 Cu at 1.99 Å
O ×2 at 0.7698 0.2416 0.0316; neighbours 1 Cu at 1.92 Å, 3 Mn at 1.93–2.43 Å, 1 Mg at 2.14 Å
O ×2 at 0.2562 0.2358 0.5148; neighbours 4 Mn at 1.90–2.35 Å, 1 Mg at 2.14 Å
Volume 148.8 Å³ per formula unit, formation energy -26.95 eV per formula unit

PrEu2NbO6
Space group Fm-3m (No. 225), 40 atoms in the conventional cell
Cell: a = 8.475 Å
Pr ×4 at 0.0000 0.0000 0.0000; neighbours 6 O at 2.27 Å
Eu ×8 at 0.7500 0.2500 0.2500; neighbours 12 O at 3.00 Å
Nb ×4 at 0.5000 0.0000 0.0000; neighbours 6 O at 1.97 Å
O ×24 at 0.2324 0.5000 0.0000; neighbours 1 Nb at 1.97 Å, 1 Pr at 2.27 Å, 4 Eu at 3.00 Å
Volume 152.2 Å³ per formula unit, formation energy -32.02 eV per formula unit
Same arrangement of atoms: Rb2KSmCl6, K2NaScF6, Cs2NaInF6, Rb2LiBiF6

NaCaAl3S6O24
Space group P3 (No. 143), 105 atoms in the conventional cell
Cell: a = 8.160 Å, c = 21.914 Å
Na ×1 at 0.6667 0.3333 0.0102; neighbours 9 O at 2.37–2.92 Å
Na ×1 at 0.3333 0.6667 0.8226; neighbours 6 O at 2.39–2.61 Å
Na ×1 at 0.3333 0.6667 0.3322; neighbours 9 O at 2.45–2.91 Å
Ca ×1 at 0.6667 0.3333 0.3651; neighbours 6 O at 2.24–2.29 Å
Ca ×1 at 0.6667 0.3333 0.8603; neighbours 6 O at 2.22–2.30 Å
Ca ×1 at 0.3333 0.6667 0.9752; neighbours 6 O at 2.28–2.30 Å
Al ×1 at 0.6667 0.3333 0.6505; neighbours 6 O at 1.90 Å
Al ×1 at 0.6667 0.3333 0.1573; neighbours 6 O at 1.85–1.88 Å
Al ×1 at 0.3333 0.6667 0.6731; neighbours 6 O at 1.86 Å
Al ×1 at 0.3333 0.6667 0.1827; neighbours 6 O at 1.87–1.91 Å
Al ×1 at 0.3333 0.6667 0.4795; neighbours 6 O at 1.90 Å
Al ×1 at 0.0000 0.0000 0.0172; neighbours 6 O at 1.90 Å
Al ×1 at 0.0000 0.0000 0.5250; neighbours 6 O at 1.84–1.89 Å
Al ×1 at 0.0000 0.0000 0.3156; neighbours 6 O at 1.89 Å
Al ×1 at 0.0000 0.0000 0.8061; neighbours 6 O at 1.87–1.90 Å
S ×3 at 0.9756 0.3434 0.2538; neighbours 4 O at 1.45–1.48 Å
S ×3 at 0.9680 0.6306 0.7447; neighbours 4 O at 1.44–1.47 Å
S ×3 at 0.6209 0.6584 0.5808; neighbours 4 O at 1.46 Å
S ×3 at 0.6337 0.9763 0.0854; neighbours 4 O at 1.45–1.47 Å
S ×3 at 0.2778 0.0076 0.9138; neighbours 4 O at 1.46–1.48 Å
S ×3 at 0.2567 0.2832 0.4213; neighbours 4 O at 1.44–1.48 Å
O ×3 at 0.9321 0.4189 0.3074; neighbours 1 S at 1.45 Å, 1 Ca at 2.29 Å, 1 Na at 2.91 Å
O ×3 at 0.9073 0.5285 0.8015; neighbours 1 S at 1.44 Å, 1 Ca at 2.22 Å
O ×3 at 0.4477 0.2651 0.6982; neighbours 1 S at 1.47 Å, 1 Al at 1.90 Å
O ×3 at 0.4752 0.1389 0.2016; neighbours 1 S at 1.46 Å, 1 Al at 1.85 Å
O ×3 at 0.5530 0.7383 0.6279; neighbours 1 S at 1.47 Å, 1 Al at 1.87 Å
O ×3 at 0.5353 0.8509 0.1370; neighbours 1 S at 1.47 Å, 1 Al at 1.87 Å
O ×3 at 0.0699 0.5791 0.0331; neighbours 1 S at 1.45 Å, 1 Ca at 2.28 Å, 1 Na at 2.92 Å
O ×3 at 0.1192 0.4918 0.5253; neighbours 1 S at 1.47 Å, 1 Al at 1.90 Å
O ×3 at 0.1382 0.9303 0.9638; neighbours 1 S at 1.48 Å, 1 Al at 1.90 Å
O ×3 at 0.1389 0.2064 0.4752; neighbours 1 S at 1.45 Å, 1 Al at 1.84 Å
O ×3 at 0.7838 0.9269 0.3649; neighbours 1 S at 1.48 Å, 1 Al at 1.89 Å
O ×3 at 0.8340 0.8012 0.8567; neighbours 1 S at 1.47 Å, 1 Al at 1.87 Å
O ×3 at 0.7616 0.1677 0.4217; neighbours 1 S at 1.44 Å, 1 Ca at 2.24 Å
O ×3 at 0.7575 0.5667 0.9328; neighbours 1 S at 1.46 Å, 1 Ca at 2.30 Å, 1 Na at 2.37 Å
O ×3 at 0.5956 0.4756 0.5995; neighbours 1 S at 1.46 Å, 1 Al at 1.90 Å
O ×3 at 0.6980 0.1733 0.1028; neighbours 1 S at 1.47 Å, 1 Al at 1.88 Å, 1 Na at 2.49 Å
O ×3 at 0.3862 0.5174 0.7247; neighbours 1 S at 1.47 Å, 1 Al at 1.86 Å, 1 Na at 2.61 Å
O ×3 at 0.2933 0.8233 0.2386; neighbours 1 S at 1.48 Å, 1 Al at 1.91 Å, 1 Na at 2.52 Å
O ×3 at 0.3416 0.8727 0.9017; neighbours 1 S at 1.46 Å, 1 Ca at 2.30 Å, 1 Na at 2.39 Å
O ×3 at 0.3315 0.4896 0.4227; neighbours 1 S at 1.48 Å, 1 Al at 1.90 Å, 1 Na at 2.45 Å
O ×3 at 0.0352 0.8381 0.0717; neighbours 1 S at 1.46 Å, 1 Al at 1.91 Å
O ×3 at 0.9675 0.1769 0.5718; neighbours 1 S at 1.47 Å, 1 Al at 1.89 Å
O ×3 at 0.9423 0.1516 0.2644; neighbours 1 S at 1.47 Å, 1 Al at 1.89 Å
O ×3 at 0.0289 0.8313 0.7533; neighbours 1 S at 1.47 Å, 1 Al at 1.90 Å
Volume 421.3 Å³ per formula unit, formation energy -76.36 eV per formula unit
Same arrangement of atoms: NaCaGa3S6O24